Crystal structures of Mg14CrMo (calculated, from a machine-learned potential, ±7 meV/atom)

a) Amm2, 335.9 Å³ per formula unit, relative energy 0 meV/atom; a = 10.008 Å, b = 6.167 Å, c = 10.885 Å
   Mg: 8 to 12 Mg at 2.99–3.23 Å, 0 to 2 Mo at 2.95–3.18 Å, 0 to 2 Cr at 2.97–3.14 Å
   Cr: 10 Mg at 2.97–3.14 Å, 2 Mo at 3.08 Å
   Mo: 10 Mg at 2.95–3.18 Å, 2 Cr at 3.08 Å
b) P-6m2, 335.8 Å³ per formula unit, relative energy 3 meV/atom; a = 6.241 Å, c = 9.955 Å
   Mg: 10 to 12 Mg at 2.98–3.26 Å, 0 to 2 Cr at 3.07–3.12 Å, 0 to 2 Mo at 2.98–3.12 Å
   Cr: 12 Mg at 3.07–3.12 Å
   Mo: 12 Mg at 2.98–3.12 Å

* * *

Crystal structures of Mg14CrNbO16

a) Pmmm, 305.1 Å³ per formula unit, energy above the lowest 0 meV/atom
   Mg: 6 O at 2.00–2.18 Å
   Nb: 6 O at 2.12–2.23 Å
   Cr: 6 O at 2.01–2.27 Å
   O: 4 to 6 Mg at 2.00–2.18 Å, 0 to 2 Nb at 2.12–2.23 Å, 0 to 2 Cr at 2.01–2.27 Å

b) Pmmm, 304.9 Å³ per formula unit, energy above the lowest 1 meV/atom
   Mg: 6 O at 2.02–2.17 Å
   Nb: 6 O at 2.12–2.24 Å
   Cr: 6 O at 2.10–2.24 Å
   O: 4 to 6 Mg at 2.02–2.17 Å, 0 to 2 Nb at 2.12–2.24 Å, 0 to 2 Cr at 2.10–2.24 Å

* * *

Crystal structures of Mg14CrNi

1) Amm2, 333.7 Å³ per formula unit, relative energy 0 meV/atom
   Mg: 8 to 12 Mg at 2.97–3.27 Å, 0 to 2 Ni at 2.87–3.30 Å, 0 to 2 Cr at 2.89–3.23 Å
   Cr: 10 Mg at 2.89–3.23 Å, 2 Ni at 3.13 Å
   Ni: 10 Mg at 2.87–3.30 Å, 2 Cr at 3.13 Å
2) P-6m2, 332.1 Å³ per formula unit, relative energy 3 meV/atom
   Mg: 10 to 12 Mg at 2.98–3.24 Å, 0 to 2 Ni at 2.94–3.11 Å, 0 to 2 Cr at 3.08–3.11 Å
   Cr: 12 Mg at 3.08–3.11 Å
   Ni: 12 Mg at 2.94–3.11 Å

* * *

Crystal structures of Mg14CrSb (±10 kJ/mol)

A) P-6m2, 352.1 Å³ per formula unit, relative energy 0.0 kJ/mol; a = 6.314 Å, c = 10.199 Å
   Mg: 10 to 12 Mg at 3.09–3.19 Å, 0 to 2 Cr at 3.08–3.16 Å, 0 to 2 Sb at 3.16–3.17 Å
   Cr: 12 Mg at 3.08–3.16 Å
   Sb: 12 Mg at 3.16–3.17 Å
B) Amm2, 352.7 Å³ per formula unit, relative energy 4.8 kJ/mol; a = 10.275 Å, b = 6.288 Å, c = 10.919 Å
   Mg: 8 to 12 Mg at 3.09–3.20 Å, 0 to 2 Sb at 3.12–3.18 Å, 0 to 2 Cr at 3.09–3.18 Å
   Cr: 10 Mg at 3.09–3.18 Å, 2 Sb at 3.14 Å
   Sb: 10 Mg at 3.12–3.18 Å, 2 Cr at 3.14 Å